Crystal structure (calculated, machine-learned potential, ±1.2 kcal/mol per atom)

### ZrPt2Zn
Space group Fm-3m (No. 225), 16 atoms in the conventional cell
Cell: a = 6.385 Å
Zr ×4 at 0.5000 0.5000 0.0000; neighbours 8 Pt at 2.76 Å, 6 Zn at 3.19 Å
Zn ×4 at 0.0000 0.5000 0.0000; neighbours 8 Pt at 2.76 Å, 6 Zr at 3.19 Å
Pt ×8 at 0.7500 0.7500 0.2500; neighbours 4 Zn at 2.76 Å, 4 Zr at 2.76 Å, 6 Pt at 3.19 Å
Volume 65.1 Å³ per formula unit, formation energy -78 kcal/mol


Crystal structures (±6 kJ/mol per atom)

Pu5Rh3
Space group P4/ncc (No. 130), 32 atoms in the conventional cell
Cell: a = 10.979 Å, c = 5.759 Å
Pu ×4; neighbours 10 Pu at 2.88–3.61 Å, 4 Rh at 2.89 Å
Pu ×16; neighbours 6 Rh at 2.87–3.42 Å, 10 Pu at 3.09–4.51 Å
Rh ×4; neighbours 2 Rh at 2.88 Å, 8 Pu at 2.93–2.95 Å
Rh ×8; neighbours 10 Pu at 2.87–3.42 Å
Volume 173.6 Å³ per formula unit, formation energy -391 kJ/mol

---

PuRh2Si2
Space group I4/mmm (No. 139), 10 atoms in the conventional cell
Cell: a = 4.013 Å, c = 10.071 Å
Pu ×2; neighbours 8 Si at 3.09 Å, 8 Rh at 3.22 Å, 4 Pu at 4.01 Å
Si ×4; neighbours 4 Rh at 2.38 Å, 1 Si at 2.46 Å, 4 Pu at 3.09 Å
Rh ×4; neighbours 4 Si at 2.38 Å, 4 Rh at 2.84 Å, 4 Pu at 3.22 Å
Volume 81.1 Å³ per formula unit, formation energy -489 kJ/mol
Same arrangement of atoms: ThCr2Si2, HfNi2Si2, CaCo2P2, SmAg2Ge2